## Crystal structures (computed, ±0.7 kcal/mol per atom)

LiCoCrO4
Space group Cc (No. 9), 28 atoms in the conventional cell
Cell: a = 7.918 Å, b = 7.841 Å, c = 5.699 Å, β = 133.51 °
Li ×4 at 0.9914 0.1258 0.7324; neighbours 4 O at 1.88–1.93 Å
Cr ×4 at 0.7616 0.2578 0.0050; neighbours 6 O at 1.86–1.96 Å
Co ×4 at 0.4971 0.0048 0.5032; neighbours 6 O at 1.90–1.93 Å
O ×4 at 0.5088 0.2503 0.5312; neighbours 2 Cr at 1.86–1.96 Å, 1 Li at 1.88 Å, 1 Co at 1.93 Å
O ×4 at 0.5020 0.2361 0.9734; neighbours 1 Li at 1.88 Å, 1 Co at 1.90 Å, 2 Cr at 1.94 Å
O ×4 at 0.7158 0.0131 0.9632; neighbours 2 Co at 1.90 Å, 1 Li at 1.92 Å, 1 Cr at 1.94 Å
O ×4 at 0.2734 0.0061 0.5416; neighbours 1 Cr at 1.86 Å, 2 Co at 1.91–1.93 Å, 1 Li at 1.93 Å
Volume 64.2 Å³ per formula unit, formation energy -301 kcal/mol

---

Li3Co3CrO8
Space group R-3m (No. 166), 45 atoms in the conventional cell
Cell: a = 5.595 Å, c = 14.234 Å
Li ×9 at 0.0000 0.5000 0.5000; neighbours 6 O at 2.10 Å
Cr ×3 at 0.3333 0.6667 0.6667; neighbours 6 O at 1.90 Å
Co ×9 at 0.1667 0.3333 0.3333; neighbours 6 O at 1.91 Å
O ×18 at 0.1683 0.8317 0.5948; neighbours 1 Cr at 1.90 Å, 2 Co at 1.92 Å, 2 Li at 2.10 Å
O ×6 at 0.6667 0.3333 0.5950; neighbours 3 Co at 1.91 Å, 3 Li at 2.11 Å
Volume 128.6 Å³ per formula unit, formation energy -612 kcal/mol
Same arrangement of atoms: Li3MnFe3O8, Mg3Ni3MnO8, Li3TiV3O8, Li3Fe3NbO8

---

## Average voltages against Li, lowest structures at 0 K (±0.13 V)

composition without Li,step,Li per unit of it,voltage against Li metal (V)
CoCr3O8,Li2CoCr3O8 to Li4CoCr3O8,2 to 4,3.61
CoCr3P4O16,CoCr3P4O16 to Li4CoCr3P4O16,0 to 4,3.07

---

## MgCo5CrO12 polymorphs (±12 kJ/mol)

A) P1, 187.2 Å³ per formula unit, relative energy 3.5 kJ/mol; a = 4.848 Å, b = 4.848 Å, c = 9.334 Å, α = 94.9 °, β = 95.0 °, γ = 120.0 °
   Mg: 6 O at 2.10–2.12 Å
   Cr: 6 O at 1.80–1.99 Å
   Co: 6 O at 1.84–1.94 Å
   O: 2 to 3 Co at 1.84–1.94 Å, 0 to 1 Cr at 1.80–1.99 Å, 0 to 1 Mg at 2.10–2.12 Å
B) P1, 186.7 Å³ per formula unit, relative energy 0.0 kJ/mol; a = 4.839 Å, b = 4.839 Å, c = 9.341 Å, α = 94.5 °, β = 95.3 °, γ = 120.0 °
   Mg: 6 O at 2.06–2.14 Å
   Cr: 6 O at 1.76–2.03 Å
   Co: 6 O at 1.85–1.93 Å
   O: 2 to 3 Co at 1.85–1.93 Å, 0 to 1 Cr at 1.76–2.03 Å, 0 to 1 Mg at 2.06–2.14 Å

---

## Li4CoCr3O8 polymorphs (±10 kJ/mol)

A) P-1, 135.0 Å³ per formula unit, energy above the lowest 1.0 kJ/mol; a = 5.022 Å, b = 5.731 Å, c = 10.333 Å, α = 74.0 °, β = 76.3 °, γ = 73.5 °
   Li: 6 O at 2.05–2.18 Å
   Cr: 6 O at 1.97–2.00 Å
   Co: 6 O at 1.92–1.94 Å
   O: 0 to 2 Co at 1.92–1.94 Å, 1 to 3 Cr at 1.97–2.00 Å, 3 Li at 2.05–2.18 Å

B) P2/m, 134.9 Å³ per formula unit, energy above the lowest 1.6 kJ/mol; a = 4.961 Å, b = 5.732 Å, c = 5.021 Å, β = 109.2 °
   Li: 6 O at 2.08–2.14 Å
   Cr: 6 O at 1.97 Å
   Co: 6 O at 1.93 Å
   O: 0 to 1 Co at 1.93 Å, 2 to 3 Cr at 1.97 Å, 3 Li at 2.08–2.14 Å

C) C2/m, 135.0 Å³ per formula unit, energy above the lowest 1.4 kJ/mol; a = 10.047 Å, b = 5.734 Å, c = 4.962 Å, β = 109.2 °
   Li: 6 O at 2.05–2.18 Å
   Cr: 6 O at 1.97 Å
   Co: 6 O at 1.94 Å
   O: 0 to 1 Co at 1.94 Å, 2 to 3 Cr at 1.97 Å, 3 Li at 2.05–2.18 Å

D) R-3m, 134.9 Å³ per formula unit, energy above the lowest 4.6 kJ/mol; a = 5.731 Å, c = 14.229 Å
   Li: 6 O at 2.10–2.13 Å
   Cr: 6 O at 1.98 Å
   Co: 6 O at 1.94 Å
   O: 0 to 1 Co at 1.94 Å, 2 to 3 Cr at 1.98 Å, 3 Li at 2.10–2.13 Å

E) P-1, 135.0 Å³ per formula unit, energy above the lowest 0.0 kJ/mol; a = 5.024 Å, b = 7.578 Å, c = 7.586 Å, α = 81.8 °, β = 83.9 °, γ = 71.1 °
   Li: 6 O at 2.05–2.20 Å
   Cr: 6 O at 1.97–1.99 Å
   Co: 6 O at 1.92 Å
   O: 1 to 3 Cr at 1.97–1.99 Å, 3 Li at 2.05–2.20 Å, 0 to 2 Co at 1.92 Å

F) C2/m, 135.0 Å³ per formula unit, energy above the lowest 2.4 kJ/mol; a = 9.924 Å, b = 5.734 Å, c = 5.022 Å, β = 109.2 °
   Li: 6 O at 2.06–2.17 Å
   Cr: 6 O at 1.98 Å
   Co: 6 O at 1.94 Å
   O: 2 to 3 Cr at 1.98 Å, 3 Li at 2.06–2.17 Å, 0 to 1 Co at 1.94 Å

---

## Crystal structure (±3 kJ/mol per atom)

### Li4Co3CrP4O16
Space group Pm (No. 6), 28 atoms in the conventional cell
Cell: a = 4.675 Å, b = 5.978 Å, c = 10.097 Å, β = 90.73 °
Li ×2 at 0.9914 0.7524 0.0012; neighbours 6 O at 2.08–2.20 Å
Li ×2 at 0.5061 0.2471 0.4992; neighbours 6 O at 2.09–2.17 Å
Cr ×1 at 0.0399 0.5000 0.7191; neighbours 6 O at 2.03–2.31 Å
Co ×1 at 0.9754 0.0000 0.2776; neighbours 6 O at 2.04–2.19 Å
Co ×1 at 0.5228 0.0000 0.7803; neighbours 6 O at 2.05–2.19 Å
Co ×1 at 0.4743 0.5000 0.2216; neighbours 6 O at 2.05–2.19 Å
P ×1 at 0.9200 0.5000 0.4055; neighbours 4 O at 1.52–1.55 Å
P ×1 at 0.5806 0.5000 0.9071; neighbours 4 O at 1.53–1.55 Å
P ×1 at 0.4101 0.0000 0.0941; neighbours 4 O at 1.52–1.56 Å
P ×1 at 0.0889 0.0000 0.5915; neighbours 4 O at 1.52–1.55 Å
O ×1 at 0.8057 0.5000 0.5482; neighbours 1 P at 1.54 Å, 1 Cr at 2.03 Å, 2 Li at 2.12 Å
O ×2 at 0.7796 0.7040 0.3353; neighbours 1 P at 1.55 Å, 2 Co at 2.08–2.19 Å, 1 Li at 2.12 Å
O ×1 at 0.7646 0.0000 0.5962; neighbours 1 P at 1.52 Å, 2 Li at 2.14 Å, 1 Co at 2.19 Å
O ×1 at 0.7353 0.0000 0.0983; neighbours 1 P at 1.52 Å, 1 Co at 2.12 Å, 2 Li at 2.15 Å
O ×2 at 0.7128 0.7064 0.8383; neighbours 1 P at 1.55 Å, 1 Co at 2.05 Å, 1 Li at 2.10 Å, 1 Cr at 2.31 Å
O ×1 at 0.7005 0.5000 0.0494; neighbours 1 P at 1.54 Å, 1 Co at 2.05 Å, 2 Li at 2.09 Å
O ×1 at 0.2852 0.0000 0.9528; neighbours 1 P at 1.54 Å, 1 Co at 2.08 Å, 2 Li at 2.08 Å
O ×2 at 0.2754 0.2043 0.1656; neighbours 1 P at 1.56 Å, 2 Co at 2.07–2.19 Å, 1 Li at 2.13 Å
O ×1 at 0.2539 0.5000 0.9001; neighbours 1 P at 1.53 Å, 1 Cr at 2.07 Å, 2 Li at 2.20 Å
O ×1 at 0.2446 0.5000 0.4020; neighbours 1 P at 1.52 Å, 1 Co at 2.13 Å, 2 Li at 2.17 Å
O ×2 at 0.2299 0.2013 0.6634; neighbours 1 P at 1.55 Å, 1 Cr at 2.08 Å, 1 Li at 2.13 Å, 1 Co at 2.16 Å
O ×1 at 0.2078 0.0000 0.4503; neighbours 1 P at 1.54 Å, 1 Co at 2.04 Å, 2 Li at 2.09 Å
Volume 282.1 Å³ per formula unit, formation energy -6356 kJ/mol

---

## Mg6CrCo polymorphs (±1.2 kcal/mol)

1) Amm2, 153.3 Å³ per formula unit, relative energy 0.0 kcal/mol
   Mg: 8 Mg at 3.00–3.03 Å, 2 Co at 3.03 Å, 2 Cr at 3.03 Å
   Mg: 8 Mg at 2.88–3.19 Å, 2 Co at 2.95 Å, 2 Cr at 2.98 Å
   Mg: 10 Mg at 2.88–3.19 Å, 2 Co at 2.90 Å
   Mg: 2 Cr at 2.94 Å, 10 Mg at 2.95–3.12 Å
   Cr: 10 Mg at 2.94–3.04 Å, 2 Co at 3.02 Å
   Co: 10 Mg at 2.90–3.04 Å, 2 Cr at 3.02 Å

2) Amm2, 153.9 Å³ per formula unit, relative energy 0.4 kcal/mol
   Mg: 2 Co at 2.87–3.19 Å, 8 Mg at 2.93–3.13 Å, 2 Cr at 2.96 Å
   Mg: 10 Mg at 3.01–3.04 Å, 2 Co at 3.03 Å
   Mg: 8 Mg at 2.86–3.20 Å, 2 Cr at 2.89–3.17 Å, 2 Co at 2.95 Å
   Mg: 10 Mg at 2.99–3.03 Å, 2 Cr at 3.03 Å
   Cr: 10 Mg at 2.89–3.17 Å, 2 Co at 2.90 Å
   Co: 10 Mg at 2.87–3.19 Å, 2 Cr at 2.90 Å

---

## Li3Co3CrO8 polymorphs (±7 meV/atom)

1) C2/m, 128.0 Å³ per formula unit, energy above the lowest 0 meV/atom
   Li: 6 O at 2.08–2.11 Å
   Li: 6 O at 2.06–2.15 Å
   Cr: 6 O at 1.90–1.95 Å
   Co: 6 O at 1.88–1.90 Å
   Co: 6 O at 1.90–1.92 Å
   O: 3 Co at 1.88–1.90 Å, 2 Li at 2.08 Å
   O: 2 Co at 1.92 Å, 1 Cr at 1.95 Å, 3 Li at 2.06–2.11 Å
   O: 2 Co at 1.90–1.92 Å, 1 Cr at 1.90 Å, 2 Li at 2.08–2.15 Å

2) R-3m, 128.6 Å³ per formula unit, energy above the lowest 19 meV/atom
   Li: 6 O at 2.10 Å
   Cr: 6 O at 1.90 Å
   Co: 6 O at 1.91 Å
   O: 1 Cr at 1.90 Å, 2 Co at 1.92 Å, 2 Li at 2.10 Å
   O: 3 Co at 1.91 Å, 3 Li at 2.11 Å

---

## Crystal structures (±0.03 eV per atom)

### CoCuCr4S8
Space group F-43m (No. 216), 56 atoms in the conventional cell
Cell: a = 9.845 Å
Cr ×16 at 0.3767 0.1233 0.6233
Co ×4 at 0.0000 0.0000 0.5000
Cu ×4 at 0.2500 0.7500 0.7500
S ×16 at 0.1331 0.8669 0.3669
S ×16 at 0.1174 0.8826 0.8826
Volume 238.5 Å³ per formula unit, formation energy -11.23 eV per formula unit

### Co4CuCr10Se20
Space group C2/m (No. 12), 70 atoms in the conventional cell
Cell: a = 56.598 Å, b = 3.611 Å, c = 6.207 Å, β = 95.30 °
Cr ×4 at 0.8514 0.5000 0.8712
Cr ×4 at 0.7518 0.0000 0.2719
Cr ×4 at 0.6524 0.5000 0.6731
Cr ×4 at 0.5533 0.0000 0.0704
Cr ×4 at 0.9503 0.0000 0.4724
Co ×4 at 0.8991 0.0000 0.3996
Co ×4 at 0.7998 0.5000 0.7996
Cu ×2 at 0.5000 0.0000 0.0000
Se ×4 at 0.8227 0.5000 0.1540
Se ×4 at 0.7232 0.0000 0.5554
Se ×4 at 0.6237 0.5000 0.9547
Se ×4 at 0.5249 0.0000 0.3572
Se ×4 at 0.9215 0.0000 0.7550
Se ×4 at 0.8735 0.5000 0.5311
Se ×4 at 0.7738 0.0000 0.9324
Se ×4 at 0.6741 0.5000 0.3329
Se ×4 at 0.5761 0.0000 0.7317
Se ×4 at 0.9711 0.0000 0.1337
Volume 631.5 Å³ per formula unit, formation energy -20.84 eV per formula unit

### Co2CuCr6Se12
Space group C2/m (No. 12), 42 atoms in the conventional cell
Cell: a = 12.828 Å, b = 3.618 Å, c = 16.921 Å, β = 103.83 °
Cr ×4 at 0.9983 0.5000 0.2421
Cr ×4 at 0.8333 0.0000 0.5734
Cr ×4 at 0.1661 0.0000 0.9070
Co ×4 at 0.8326 0.5000 0.3337
Cu ×2 at 0.5000 0.5000 0.0000
Se ×4 at 0.6927 0.0000 0.3247
Se ×4 at 0.0281 0.0000 0.6553
Se ×4 at 0.3557 0.0000 0.9923
Se ×4 at 0.0332 0.0000 0.1530
Se ×4 at 0.8658 0.5000 0.4823
Se ×4 at 0.2000 0.5000 0.8150
Volume 381.3 Å³ per formula unit, formation energy -12.37 eV per formula unit

### CoCrNF6
Space group Cc (No. 9), 36 atoms in the conventional cell
Cell: a = 9.878 Å, b = 9.961 Å, c = 6.903 Å, β = 133.82 °
Cr ×4 at 0.2879 0.7509 0.0007
Co ×4 at 0.5338 0.9990 0.4961
N ×4 at 0.8438 0.6225 0.7557
F ×4 at 0.0372 0.8162 0.7474
F ×4 at 0.5367 0.9369 0.7492
F ×4 at 0.7128 0.6168 0.7644
F ×4 at 0.7262 0.1241 0.7437
F ×4 at 0.8542 0.6261 0.3683
F ×4 at 0.7173 0.1253 0.1246
Volume 122.5 Å³ per formula unit, formation energy -15.77 eV per formula unit

---

## Li3CoCr3O8 polymorphs (±10 kJ/mol)

a) P1, 134.5 Å³ per formula unit, energy above the lowest 6.3 kJ/mol; a = 5.034 Å, b = 5.702 Å, c = 10.302 Å, α = 106.1 °, β = 94.5 °, γ = 106.2 °
   Li: 6 O at 2.04–2.19 Å
   Cr: 6 O at 1.89–2.02 Å
   Co: 6 O at 1.89–1.95 Å
   O: 0 to 2 Co at 1.89–1.95 Å, 1 to 3 Cr at 1.89–2.02 Å, 2 to 3 Li at 2.04–2.19 Å

b) C2/m, 134.7 Å³ per formula unit, energy above the lowest 19.0 kJ/mol; a = 9.889 Å, b = 5.706 Å, c = 5.838 Å, β = 125.1 °
   Li: 6 O at 2.08–2.15 Å
   Cr: 6 O at 1.89–1.98 Å
   Co: 6 O at 1.94 Å
   O: 2 to 3 Cr at 1.89–1.98 Å, 2 to 3 Li at 2.08–2.15 Å, 0 to 1 Co at 1.94 Å

c) P-1, 134.4 Å³ per formula unit, energy above the lowest 6.5 kJ/mol; a = 5.033 Å, b = 5.703 Å, c = 10.295 Å, α = 73.9 °, β = 76.5 °, γ = 73.8 °
   Li: 6 O at 2.05–2.17 Å
   Cr: 6 O at 1.92–2.01 Å
   Co: 6 O at 1.89–1.94 Å
   O: 0 to 2 Co at 1.89–1.94 Å, 1 to 3 Cr at 1.92–2.01 Å, 2 to 3 Li at 2.05–2.17 Å

d) R-3m, 134.3 Å³ per formula unit, energy above the lowest 0.0 kJ/mol; a = 5.709 Å, c = 14.269 Å
   Li: 6 O at 2.10–2.11 Å
   Cr: 6 O at 1.96 Å
   Co: 6 O at 1.90 Å
   O: 2 to 3 Cr at 1.96 Å, 2 to 3 Li at 2.10–2.11 Å, 0 to 1 Co at 1.90 Å